# Relaxed crystal structures (computed, from a machine-learned potential, ±3 kJ/mol per atom)

### Nd2O3F3
Space group P-6 (No. 174), 8 atoms in the conventional cell
Cell: a = 5.792 Å, c = 4.035 Å
Nd ×1 at 0.0000 0.0000 0.0000
Nd ×1 at 0.3333 0.6667 0.5000
O ×3 at 0.0956 0.4541 0.0000
F ×3 at 0.2701 0.2336 0.5000
Volume 117.2 Å³ per formula unit, formation energy -2253 kJ/mol

### Nd3O2F5
Space group Pm (No. 6), 20 atoms in the conventional cell
Cell: a = 3.981 Å, b = 3.938 Å, c = 17.472 Å, β = 90.17 °
Nd ×1 at 0.1552 0.0000 0.0649
Nd ×1 at 0.3389 0.0000 0.4028
Nd ×1 at 0.2571 0.0000 0.7223
Nd ×1 at 0.7346 0.5000 0.2451
Nd ×1 at 0.7570 0.5000 0.5829
Nd ×1 at 0.7609 0.5000 0.9066
O ×1 at 0.2560 0.5000 0.6567
O ×1 at 0.7276 0.0000 0.3088
O ×1 at 0.7559 0.0000 0.6547
O ×1 at 0.7750 0.0000 0.9694
F ×1 at 0.2397 0.5000 0.1654
F ×1 at 0.2460 0.5000 0.4981
F ×1 at 0.2293 0.5000 0.3174
F ×1 at 0.2703 0.5000 0.9790
F ×1 at 0.2594 0.5000 0.8245
F ×1 at 0.7097 0.0000 0.1548
F ×1 at 0.7011 0.5000 0.4060
F ×1 at 0.8016 0.5000 0.0674
F ×1 at 0.7674 0.0000 0.4979
F ×1 at 0.7573 0.0000 0.8139
Volume 136.9 Å³ per formula unit, formation energy -3995 kJ/mol